K2SO4 polymorphs (computed, ±7 meV/atom)

A) Cmcm, 112.3 Å³ per formula unit, relative energy 24 meV/atom; a = 5.848 Å, b = 9.821 Å, c = 7.823 Å
   K (0.000, 0.809, 0.750): 10 O at 2.75–3.24 Å
   K (0.500, 0.000, 0.000): 6 O at 2.68 Å
   S (0.000, 0.152, 0.750): 4 O at 1.47 Å
   O (0.000, 0.238, 0.596): 1 S at 1.47 Å, 4 K at 2.68–3.24 Å
   O (0.206, 0.064, 0.750): 1 S at 1.48 Å, 4 K at 2.68–2.96 Å
B) C2/m, 116.8 Å³ per formula unit, relative energy 656 meV/atom; a = 11.949 Å, b = 5.642 Å, c = 6.934 Å, β = 92.4 °
   K (0.000, 0.000, 0.500): 8 O at 2.79–2.86 Å
   K (0.797, 0.500, 0.154): 10 O at 2.81–3.37 Å
   K (0.500, 0.500, 0.000): 6 O at 2.47–2.60 Å
   S (0.638, 0.000, 0.351): 3 O at 1.49–1.63 Å
   O (0.889, 0.286, 0.769): 1 S at 1.49 Å, 4 K at 2.60–3.17 Å
   O (0.831, 0.000, 0.195): 1 O at 1.48 Å, 5 K at 2.47–2.86 Å
   O (0.726, 0.500, 0.620): 1 O at 1.48 Å, 1 S at 1.63 Å, 4 K at 2.79–3.37 Å
C) Pnma, 105.0 Å³ per formula unit, relative energy 0 meV/atom; a = 7.400 Å, b = 5.699 Å, c = 9.964 Å
   K (0.511, 0.250, 0.202): 9 O at 2.70–3.09 Å
   K (0.171, 0.750, 0.089): 11 O at 2.69–3.42 Å
   S (0.732, 0.750, 0.080): 4 O at 1.47 Å
   O (0.198, 0.462, 0.851): 1 S at 1.48 Å, 5 K at 2.71–3.04 Å
   O (0.799, 0.750, 0.940): 1 S at 1.48 Å, 5 K at 2.70–3.13 Å
   O (0.966, 0.250, 0.583): 1 S at 1.47 Å, 5 K at 2.69–3.42 Å

* * *

K2SbF5 polymorphs

A) P2_1/m, 134.4 Å³ per formula unit, energy above the lowest 1 meV/atom
   K: 7 to 11 F at 2.55–3.23 Å
   Sb: 5 F at 1.95–2.08 Å
   F: 1 Sb at 1.95–2.08 Å, 3 to 4 K at 2.55–3.23 Å
B) P2_1, 136.3 Å³ per formula unit, energy above the lowest 0 meV/atom
   K: 6 to 10 F at 2.53–3.43 Å
   Sb: 5 F at 1.95–2.11 Å
   F: 1 Sb at 1.95–2.11 Å, 3 to 4 K at 2.53–3.43 Å
C) P2_1/c, 136.2 Å³ per formula unit, energy above the lowest 0 meV/atom
   K: 7 to 9 F at 2.56–3.38 Å
   Sb: 5 F at 1.95–2.12 Å
   F: 1 Sb at 1.95–2.12 Å, 3 to 4 K at 2.56–3.38 Å
D) Cmcm, 132.7 Å³ per formula unit, energy above the lowest 2 meV/atom
   K: 9 to 12 F at 2.57–3.25 Å
   Sb: 5 F at 1.94–2.07 Å
   F: 1 Sb at 1.94–2.07 Å, 4 to 5 K at 2.57–3.25 Å

* * *

K2SeO4 polymorphs

1) Pnma, 116.0 Å³ per formula unit, energy above the lowest 1 meV/atom
   K: 9 to 10 O at 2.59–3.28 Å
   Se: 4 O at 1.63–1.64 Å
   O: 1 Se at 1.63–1.64 Å, 4 to 5 K at 2.59–3.28 Å

2) Pna2_1, 116.5 Å³ per formula unit, energy above the lowest 0 meV/atom
   K: 8 to 10 O at 2.60–3.55 Å
   Se: 4 O at 1.63–1.65 Å
   O: 1 Se at 1.63–1.65 Å, 3 to 5 K at 2.60–3.55 Å